Relaxed crystal structure (computed, ±0.03 eV/atom)

SrCaTbSbO6
Space group F-43m (No. 216), 40 atoms in the conventional cell
Cell: a = 8.275 Å
Sr ×4 at 0.7500 0.2500 0.2500; neighbours 12 O at 2.93 Å
Ca ×4 at 0.7500 0.2500 0.7500; neighbours 12 O at 2.93 Å
Tb ×4 at 0.0000 0.0000 0.0000; neighbours 6 O at 2.19 Å
Sb ×4 at 0.5000 0.5000 0.5000; neighbours 6 O at 1.95 Å
O ×24 at 0.7358 0.0000 0.0000; neighbours 1 Sb at 1.95 Å, 1 Tb at 2.19 Å, 2 Sr at 2.93 Å, 2 Ca at 2.93 Å
Volume 141.6 Å³ per formula unit, formation energy −2.881 eV/atom
Same arrangement of atoms: BaEuInNbO6, BaSrMgTeO6, NaBaSmMnO6, CaEuZrNbO6